Crystal structures (calculated, ±0.07 eV/atom)

Th3Al2
Space group P4/mbm (No. 127), 10 atoms in the conventional cell
Cell: a = 8.066 Å, c = 4.223 Å
Th ×2 at 0.0000 0.0000 0.0000; neighbours 4 Al at 3.23 Å, 10 Th at 3.64–4.22 Å
Th ×4 at 0.3218 0.8218 0.5000; neighbours 6 Al at 3.15–3.22 Å, 11 Th at 3.64–4.22 Å
Al ×4 at 0.1166 0.6166 0.0000; neighbours 1 Al at 2.66 Å, 8 Th at 3.15–3.23 Å
Volume 137.4 Å³ per formula unit, formation energy -0.338 eV/atom

Th2Al7
Space group Pbam (No. 55), 18 atoms in the conventional cell
Cell: a = 5.871 Å, b = 11.444 Å, c = 5.475 Å
Th ×4 at 0.8575 0.8522 0.5000; neighbours 14 Al at 3.26–3.34 Å, 3 Th at 3.75–3.77 Å
Al ×2 at 0.0000 0.0000 0.0000; neighbours 6 Al at 2.73–2.94 Å, 4 Th at 3.33 Å
Al ×4 at 0.5988 0.7517 0.0000; neighbours 7 Al at 2.71–2.94 Å, 4 Th at 3.30–3.34 Å
Al ×8 at 0.8537 0.5908 0.2607; neighbours 6 Al at 2.62–2.86 Å, 4 Th at 3.26–3.30 Å
Volume 183.9 Å³ per formula unit, formation energy -0.389 eV/atom

ThAl2
Space group Fd-3m (No. 227), 24 atoms in the conventional cell, origin choice 2
Cell: a = 8.011 Å
Th ×8 at 0.1250 0.1250 0.1250; neighbours 12 Al at 3.32 Å, 4 Th at 3.47 Å
Al ×16 at 0.7500 0.2500 0.0000; neighbours 6 Al at 2.83 Å, 6 Th at 3.32 Å
Volume 64.3 Å³ per formula unit, formation energy -0.485 eV/atom

ThV2Al20
Space group Fd-3m (No. 227), 184 atoms in the conventional cell, origin choice 2
Cell: a = 14.484 Å
Th ×8 at 0.8750 0.8750 0.8750; neighbours 16 Al at 3.14–3.21 Å
Al ×16 at 0.5000 0.7500 0.2500; neighbours 2 Th at 3.14 Å
Al ×48 at 0.3750 0.8750 0.7376; neighbours 2 V at 2.57 Å, 10 Al at 2.71–2.84 Å
Al ×96 at 0.6740 0.8088 0.8088; neighbours 8 Al at 2.71–2.91 Å, 1 V at 2.79 Å, 1 Th at 3.21 Å
V ×16 at 0.5000 0.2500 0.2500; neighbours 12 Al at 2.57–2.79 Å
Volume 379.8 Å³ per formula unit, formation energy -0.223 eV/atom

Ti3Al
Space group P6_3/mmc (No. 194), 8 atoms in the conventional cell
Cell: a = 5.768 Å, c = 4.641 Å
Ti ×6 at 0.8302 0.6605 0.2500; neighbours 8 Ti at 2.83–2.94 Å, 4 Al at 2.84–2.88 Å
Al ×2 at 0.3333 0.6667 0.2500; neighbours 12 Ti at 2.84–2.88 Å
Volume 66.9 Å³ per formula unit, formation energy -0.279 eV/atom

Ti3Al
Space group P-6m2 (No. 187), 4 atoms in the conventional cell
Cell: a = 2.930 Å, c = 9.214 Å
Ti ×1 at 0.0000 0.0000 0.0000; neighbours 12 Ti at 2.86–2.93 Å
Ti ×2 at 0.6667 0.3333 0.7491; neighbours 3 Al at 2.85 Å, 9 Ti at 2.86–2.93 Å
Al ×1 at 0.0000 0.0000 0.5000; neighbours 6 Ti at 2.85 Å, 6 Al at 2.93 Å
Volume 68.5 Å³ per formula unit, formation energy -0.139 eV/atom

Crystal structures (±5 kJ/mol per atom)

Ti3Al5
Space group P4/mmm (No. 123), 8 atoms in the conventional cell
Cell: a = 3.915 Å, c = 8.308 Å
Ti ×1 at 0.0000 0.0000 0.5000
Ti ×1 at 0.5000 0.5000 0.0000
Ti ×1 at 0.5000 0.5000 0.5000
Al ×4 at 0.0000 0.5000 0.2524
Al ×1 at 0.0000 0.0000 0.0000
Volume 127.3 Å³ per formula unit, formation energy -306 kJ/mol

Ti3Al5
Space group Pmmm (No. 47), 8 atoms in the conventional cell
Cell: a = 3.907 Å, b = 4.014 Å, c = 8.109 Å
Ti ×2 at 0.5000 0.5000 0.7659
Ti ×1 at 0.0000 0.5000 0.5000
Al ×1 at 0.5000 0.0000 0.5000
Al ×1 at 0.5000 0.0000 0.0000
Al ×1 at 0.0000 0.5000 0.0000
Al ×2 at 0.0000 0.0000 0.7416
Volume 127.2 Å³ per formula unit, formation energy -322 kJ/mol